Crystal structure (computed, ±0.03 eV per atom)

Tl4CdI6
Space group P4/mnc (No. 128), 22 atoms in the conventional cell
Cell: a = 9.041 Å, c = 9.589 Å
Tl ×8 at 0.1473 0.3527 0.2500; neighbours 8 I at 3.42–3.87 Å
Cd ×2 at 0.0000 0.0000 0.0000; neighbours 6 I at 2.83–3.09 Å
I ×8 at 0.8120 0.3600 0.5000; neighbours 1 Cd at 3.09 Å, 6 Tl at 3.42–3.87 Å
I ×4 at 0.0000 0.0000 0.2950; neighbours 1 Cd at 2.83 Å, 4 Tl at 3.48 Å
Volume 391.9 Å³ per formula unit, formation energy -7.40 eV per formula unit